Crystal structures (computed, from a machine-learned potential, ±1.2 kcal/mol per atom)

Pd5TlP
Space group P4/mmm (No. 123), 7 atoms in the conventional cell
Cell: a = 3.928 Å, c = 6.987 Å
Tl ×1 at 0.0000 0.0000 0.0000; neighbours 12 Pd at 2.78–2.88 Å
P ×1 at 0.5000 0.5000 0.5000; neighbours 8 Pd at 2.40 Å
Pd ×4 at 0.5000 0.0000 0.3020; neighbours 2 P at 2.40 Å, 7 Pd at 2.77–2.88 Å, 2 Tl at 2.88 Å
Pd ×1 at 0.5000 0.5000 0.0000; neighbours 4 Tl at 2.78 Å, 8 Pd at 2.88 Å
Volume 107.8 Å³ per formula unit, formation energy -79 kcal/mol
Same arrangement of atoms: Pd5CdAs, Pd5HgAs, Pt5InAs, Pd5SiSn

---

Tm3Pd20P6
Space group Fm-3m (No. 225), 116 atoms in the conventional cell
Cell: a = 12.057 Å
Tm ×8 at 0.7500 0.7500 0.2500; neighbours 16 Pd at 2.80–3.29 Å
Tm ×4 at 0.0000 0.0000 0.0000; neighbours 12 Pd at 2.95 Å, 6 P at 3.17 Å
P ×24 at 0.7630 0.0000 0.5000; neighbours 8 Pd at 2.35–2.46 Å, 1 Tm at 3.17 Å
Pd ×32 at 0.8839 0.8839 0.3839; neighbours 3 P at 2.46 Å, 1 Tm at 2.80 Å, 9 Pd at 2.80–2.98 Å
Pd ×48 at 0.0000 0.6729 0.6729; neighbours 2 P at 2.35 Å, 9 Pd at 2.63–2.98 Å, 3 Tm at 2.95–3.29 Å
Volume 438.1 Å³ per formula unit, formation energy -525 kcal/mol
Same arrangement of atoms: Tb3Pd20P6, Dy3Pd20Si6, Zr3Ni20B6, Lu3Pd20P6

---

YPd2P2
Space group I4/mmm (No. 139), 10 atoms in the conventional cell
Cell: a = 4.056 Å, c = 9.771 Å
Y ×2 at 0.5000 0.5000 0.5000; neighbours 8 P at 3.07 Å, 8 Pd at 3.17 Å, 4 Y at 4.06 Å
P ×4 at 0.0000 0.0000 0.3889; neighbours 1 P at 2.17 Å, 4 Pd at 2.44 Å, 4 Y at 3.07 Å
Pd ×4 at 0.0000 0.5000 0.2500; neighbours 4 P at 2.44 Å, 4 Pd at 2.87 Å, 4 Y at 3.17 Å
Volume 80.4 Å³ per formula unit, formation energy -118 kcal/mol
Same arrangement of atoms: SrAg2Sn2, UPt2Si2, CaZn2Si2, CeAg2Si2

---

Yb3Pd20P6
Space group Fm-3m (No. 225), 116 atoms in the conventional cell
Cell: a = 12.058 Å
Yb ×8 at 0.2500 0.2500 0.7500; neighbours 16 Pd at 2.81–3.29 Å
Yb ×4 at 0.0000 0.0000 0.5000; neighbours 12 Pd at 2.95 Å, 6 P at 3.17 Å
P ×24 at 0.7632 0.0000 0.0000; neighbours 8 Pd at 2.35–2.45 Å, 1 Yb at 3.17 Å
Pd ×32 at 0.8844 0.8844 0.8844; neighbours 3 P at 2.45 Å, 9 Pd at 2.79–2.99 Å, 1 Yb at 2.81 Å
Pd ×48 at 0.0000 0.1728 0.6728; neighbours 2 P at 2.35 Å, 9 Pd at 2.63–2.99 Å, 3 Yb at 2.95–3.29 Å
Volume 438.3 Å³ per formula unit, formation energy -482 kcal/mol
Same arrangement of atoms: Tm3Pd20Si6, V3Ni20B6, Mn3Ni20P6, Mn3Pd20P6

---

Zr3Pd4P3
Space group Pnma (No. 62), 40 atoms in the conventional cell
Cell: a = 16.344 Å, b = 3.808 Å, c = 9.938 Å
Zr ×4 at 0.7604 0.7500 0.5249; neighbours 4 P at 2.70–2.80 Å, 9 Pd at 2.88–3.16 Å, 4 Zr at 3.43–3.81 Å
Zr ×4 at 0.9516 0.7500 0.3834; neighbours 5 P at 2.67–2.78 Å, 6 Pd at 2.91–3.03 Å, 6 Zr at 3.39–3.81 Å
Zr ×4 at 0.0610 0.7500 0.0897; neighbours 5 P at 2.70–2.72 Å, 6 Pd at 2.96–3.11 Å, 6 Zr at 3.28–3.81 Å
P ×4 at 0.5446 0.7500 0.6803; neighbours 4 Pd at 2.43–2.51 Å, 5 Zr at 2.70–2.78 Å
P ×4 at 0.6145 0.7500 0.0375; neighbours 4 Pd at 2.45–2.48 Å, 5 Zr at 2.67–2.80 Å
P ×4 at 0.8222 0.7500 0.8886; neighbours 5 Pd at 2.41–2.58 Å, 4 Zr at 2.70 Å
Pd ×4 at 0.6761 0.7500 0.8114; neighbours 3 P at 2.46–2.51 Å, 4 Pd at 2.80–2.82 Å, 5 Zr at 2.91–3.16 Å
Pd ×4 at 0.7072 0.7500 0.2351; neighbours 3 P at 2.48 Å, 5 Pd at 2.80–2.93 Å, 4 Zr at 2.88–3.01 Å
Pd ×4 at 0.8714 0.7500 0.1173; neighbours 3 P at 2.41–2.43 Å, 3 Pd at 2.82–2.93 Å, 6 Zr at 2.95–3.11 Å
Pd ×4 at 0.9187 0.7500 0.6832; neighbours 4 P at 2.45–2.58 Å, 2 Pd at 2.85 Å, 6 Zr at 2.92–3.03 Å
Volume 154.6 Å³ per formula unit, formation energy -264 kcal/mol

---

Zr5Pd9P7
Space group Amm2 (No. 38), 42 atoms in the conventional cell
Cell: a = 3.792 Å, b = 26.206 Å, c = 6.487 Å
Zr ×4 at 0.0000 0.2715 0.8198; neighbours 5 P at 2.61–2.78 Å, 8 Pd at 2.94–3.09 Å, 4 Zr at 3.43–3.79 Å
Zr ×2 at 0.5000 0.0000 0.5250; neighbours 5 P at 2.60–2.69 Å, 8 Pd at 2.97–3.76 Å, 4 Zr at 3.40–3.79 Å
Zr ×4 at 0.5000 0.4114 0.4085; neighbours 5 P at 2.71 Å, 9 Pd at 2.89–3.75 Å, 3 Zr at 3.40–3.79 Å
P ×4 at 0.0000 0.1434 0.1119; neighbours 6 Pd at 2.43–2.68 Å, 3 Zr at 2.61–2.72 Å
P ×2 at 0.5000 0.0000 0.1245; neighbours 6 Pd at 2.48–2.58 Å, 3 Zr at 2.60–2.71 Å
P ×4 at 0.5000 0.2856 0.1071; neighbours 5 Pd at 2.45–2.54 Å, 4 Zr at 2.68–2.78 Å
P ×4 at 0.0000 0.4311 0.1210; neighbours 3 Pd at 2.39–2.45 Å, 4 Zr at 2.69–2.71 Å
Pd ×4 at 0.5000 0.3619 0.8654; neighbours 3 P at 2.51–2.54 Å, 5 Pd at 2.88–2.95 Å, 5 Zr at 3.05–3.76 Å
Pd ×2 at 0.0000 0.5000 0.3772; neighbours 4 P at 2.45–2.48 Å, 2 Pd at 2.89 Å, 6 Zr at 2.97–3.00 Å
Pd ×4 at 0.5000 0.3032 0.4903; neighbours 4 P at 2.45–2.53 Å, 3 Pd at 2.83–2.88 Å, 5 Zr at 2.89–2.98 Å
Pd ×4 at 0.0000 0.1589 0.7039; neighbours 4 P at 2.42–2.68 Å, 4 Pd at 2.83–2.95 Å, 4 Zr at 2.96–3.09 Å
Pd ×4 at 0.0000 0.0580 0.2559; neighbours 4 P at 2.39–2.58 Å, 4 Pd at 2.89–3.04 Å, 4 Zr at 2.99–3.05 Å
Volume 322.3 Å³ per formula unit, formation energy -496 kcal/mol